# Crystal structures (computed, machine-learned potential, ±0.05 eV/atom)

LaRu3Si2
Space group P6/mmm (No. 191), 6 atoms in the conventional cell
Cell: a = 5.677 Å, c = 3.544 Å
La ×1 at 0.0000 0.0000 0.0000; neighbours 6 Si at 3.28 Å, 12 Ru at 3.35 Å, 2 La at 3.54 Å
Si ×2 at 0.3333 0.6667 0.0000; neighbours 6 Ru at 2.41 Å, 3 La at 3.28 Å
Ru ×3 at 0.0000 0.5000 0.5000; neighbours 4 Si at 2.41 Å, 6 Ru at 2.84–3.54 Å, 4 La at 3.35 Å
Volume 98.9 Å³ per formula unit, formation energy -0.609 eV/atom
Same arrangement of atoms: SmCo3B2, UCo3B2, ScCo3B2, UIr3B2

RbK2CeF6
Space group Fm-3m (No. 225), 40 atoms in the conventional cell
Cell: a = 9.746 Å
K ×8 at 0.7500 0.7500 0.2500; neighbours 6 K at 4.87 Å
Rb ×4 at 0.5000 0.0000 0.5000; neighbours 6 F at 2.61 Å
Ce ×4 at 0.5000 0.0000 0.0000; neighbours 6 F at 2.27 Å
F ×24 at 0.7326 0.0000 0.0000; neighbours 1 Ce at 2.27 Å, 1 Rb at 2.61 Å
Volume 231.5 Å³ per formula unit, formation energy -3.351 eV/atom

C2PN3S2
Space group P-1 (No. 2), 32 atoms in the conventional cell
Cell: a = 7.877 Å, b = 8.091 Å, c = 9.519 Å, α = 105.52 °, β = 98.96 °, γ = 96.74 °
P ×2 at 0.7380 0.9259 0.5719; neighbours 4 N at 1.56–1.65 Å
P ×2 at 0.5299 0.9331 0.2852; neighbours 4 N at 1.56–1.65 Å
C ×2 at 0.9976 0.1986 0.7301; neighbours 1 N at 1.20 Å, 1 S at 1.56 Å
C ×2 at 0.5654 0.4210 0.8120; neighbours 1 N at 1.21 Å, 1 S at 1.56 Å
C ×2 at 0.2664 0.9333 0.8751; neighbours 1 N at 1.21 Å, 1 S at 1.56 Å
C ×2 at 0.7818 0.5835 0.5298; neighbours 1 N at 1.20 Å, 1 S at 1.56 Å
S ×2 at 0.8852 0.1725 0.0821; neighbours 1 C at 1.56 Å
S ×2 at 0.2379 0.6190 0.5095; neighbours 1 C at 1.56 Å
S ×2 at 0.8958 0.6239 0.1664; neighbours 1 C at 1.56 Å
S ×2 at 0.5711 0.6199 0.8357; neighbours 1 C at 1.56 Å
N ×2 at 0.5704 0.2690 0.7976; neighbours 1 C at 1.21 Å, 1 P at 1.65 Å
N ×2 at 0.6103 0.9468 0.6832; neighbours 2 P at 1.56 Å
N ×2 at 0.3152 0.0577 0.5877; neighbours 2 P at 1.56 Å
N ×2 at 0.8062 0.7393 0.5619; neighbours 1 C at 1.20 Å, 1 P at 1.65 Å
N ×2 at 0.3883 0.0188 0.8506; neighbours 1 C at 1.21 Å, 1 P at 1.65 Å
N ×2 at 0.9237 0.0603 0.6476; neighbours 1 C at 1.20 Å, 1 P at 1.65 Å
Volume 142.3 Å³ per formula unit, formation energy 0.160 eV/atom

MnRe3B2
Space group F222 (No. 22), 48 atoms in the conventional cell
Cell: a = 4.463 Å, b = 7.798 Å, c = 15.234 Å
Mn ×8 at 0.7500 0.7500 0.1678; neighbours 4 B at 2.32 Å, 1 Mn at 2.51 Å, 10 Re at 2.58–2.88 Å
Re ×8 at 0.5000 0.0000 0.0850; neighbours 4 B at 2.32 Å, 2 Mn at 2.58 Å, 9 Re at 2.59–2.89 Å
Re ×8 at 0.2500 0.0829 0.7500; neighbours 4 B at 2.28 Å, 5 Re at 2.58–2.83 Å, 6 Mn at 2.87 Å
Re ×8 at 0.0000 0.1681 0.0000; neighbours 4 B at 2.32 Å, 9 Re at 2.57–2.89 Å, 2 Mn at 2.86 Å
B ×8 at 0.7500 0.7500 0.8729; neighbours 6 Re at 2.28–2.34 Å, 2 Mn at 2.32 Å
B ×8 at 0.0000 0.0000 0.8732; neighbours 6 Re at 2.28–2.33 Å, 2 Mn at 2.33 Å
Volume 66.3 Å³ per formula unit, formation energy -0.208 eV/atom